## Crystal structures (calculated, from a machine-learned potential, ±0.05 eV per atom)

### Cd7P10
Space group Fdd2 (No. 43), 136 atoms in the conventional cell
Cell: a = 22.968 Å, b = 27.399 Å, c = 4.608 Å
Cd ×16 at 0.7471 0.9519 0.7199
Cd ×16 at 0.6191 0.9173 0.2740
Cd ×16 at 0.6169 0.7885 0.6524
Cd ×8 at 0.7500 0.7500 0.2454
P ×16 at 0.5423 0.9370 0.8598
P ×16 at 0.5445 0.8698 0.6043
P ×16 at 0.6667 0.9983 0.4421
P ×16 at 0.7160 0.8844 0.0799
P ×16 at 0.9632 0.9362 0.6262
Volume 362.5 Å³ per formula unit, formation energy -2.04 eV per formula unit

### Cs2TbO3
Space group Cmc2_1 (No. 36), 24 atoms in the conventional cell
Cell: a = 11.319 Å, b = 7.659 Å, c = 6.140 Å
Cs ×8 at 0.1643 0.6431 0.0199
Tb ×4 at 0.0000 0.0864 0.0214
O ×4 at 0.0000 0.3431 0.0240
O ×8 at 0.3794 0.4993 0.2708
Volume 133.1 Å³ per formula unit, formation energy -14.61 eV per formula unit

### La7Ni16
Space group I-42m (No. 121), 46 atoms in the conventional cell
Cell: a = 7.321 Å, c = 14.498 Å
La ×8 at 0.1978 0.1978 0.8973
La ×4 at 0.5000 0.0000 0.7500
La ×2 at 0.0000 0.0000 0.5000
Ni ×8 at 0.3815 0.6185 0.8137
Ni ×16 at 0.3671 0.1155 0.5661
Ni ×8 at 0.8614 0.1386 0.8021
Volume 388.6 Å³ per formula unit, formation energy -6.93 eV per formula unit

### Sr2SmWO6
Space group P2_1/c (No. 14), 20 atoms in the conventional cell
Cell: a = 5.793 Å, b = 5.884 Å, c = 10.104 Å, β = 124.70 °
Sr ×4 at 0.2407 0.9579 0.2473
Sm ×2 at 0.0000 0.0000 0.5000
W ×2 at 0.5000 0.0000 0.0000
O ×4 at 0.8229 0.1878 0.0418
O ×4 at 0.2775 0.2293 0.4545
O ×4 at 0.6520 0.0285 0.2338
Volume 141.6 Å³ per formula unit, formation energy -30.63 eV per formula unit

### Mg5Si6
Space group P1 (No. 1), 22 atoms in the conventional cell
Cell: a = 5.448 Å, b = 5.582 Å, c = 13.796 Å, α = 98.79 °, β = 93.91 °, γ = 95.02 °
Mg ×1 at 0.1651 0.8404 0.9596
Mg ×1 at 0.3285 0.8949 0.5766
Mg ×1 at 0.0764 0.9283 0.3645
Mg ×1 at 0.7838 0.5461 0.5469
Mg ×1 at 0.3713 0.1416 0.8165
Mg ×1 at 0.2572 0.7108 0.1715
Mg ×1 at 0.5724 0.2175 0.3303
Mg ×1 at 0.9343 0.1350 0.6789
Mg ×1 at 0.6983 0.4996 0.0186
Mg ×1 at 0.7565 0.0307 0.1252
Si ×1 at 0.2081 0.3864 0.0007
Si ×1 at 0.8997 0.2135 0.8709
Si ×1 at 0.7628 0.0285 0.4960
Si ×1 at 0.2323 0.4566 0.4285
Si ×1 at 0.7572 0.6405 0.2210
Si ×1 at 0.6551 0.8943 0.9235
Si ×1 at 0.4005 0.4220 0.6719
Si ×1 at 0.5283 0.7419 0.3660
Si ×1 at 0.0215 0.3517 0.2689
Si ×1 at 0.7327 0.5523 0.8034
Si ×1 at 0.0937 0.6822 0.7254
Si ×1 at 0.2642 0.1814 0.1389
Volume 205.8 Å³ per formula unit, formation energy 0.97 eV per formula unit

### SrRh2B2
Space group Fddd (No. 70), 40 atoms in the conventional cell, origin choice 2
Cell: a = 6.001 Å, b = 9.367 Å, c = 10.619 Å
Sr ×8 at 0.8750 0.8750 0.8750
B ×16 at 0.3750 0.7023 0.8750
Rh ×16 at 0.8750 0.3750 0.0053
Volume 74.6 Å³ per formula unit, formation energy -2.62 eV per formula unit

* * *

## Crystal structures (±1.2 kcal/mol per atom)

ZnV2N2
Space group R-3m (No. 166), 15 atoms in the conventional cell
Cell: a = 3.295 Å, c = 19.115 Å
V ×6 at 0.0000 0.0000 0.7150; neighbours 4 N at 1.91–2.04 Å, 3 V at 2.65 Å
Zn ×3 at 0.0000 0.0000 0.5000; neighbours 2 N at 2.07 Å
N ×6 at 0.0000 0.0000 0.6083; neighbours 4 V at 1.91–2.04 Å, 1 Zn at 2.07 Å
Volume 59.9 Å³ per formula unit, formation energy -61 kcal/mol

---

K2CuP
Space group Cmcm (No. 63), 16 atoms in the conventional cell
Cell: a = 9.735 Å, b = 7.373 Å, c = 5.714 Å
K ×8 at 0.1684 0.6425 0.7500; neighbours 9 K at 3.28–4.83 Å, 4 P at 3.30–3.42 Å, 4 Cu at 3.42–3.68 Å
Cu ×4 at 0.5000 0.5000 0.5000; neighbours 2 P at 2.25 Å, 2 Cu at 2.86 Å, 8 K at 3.42–3.68 Å
P ×4 at 0.5000 0.7360 0.7500; neighbours 2 Cu at 2.25 Å, 8 K at 3.30–3.42 Å
Volume 102.5 Å³ per formula unit, formation energy -38 kcal/mol